Relaxed crystal structures (calculated, ±5 kJ/mol per atom)

### Na4BaO3
Space group Cc (No. 9), 32 atoms in the conventional cell
Cell: a = 12.929 Å, b = 5.649 Å, c = 8.185 Å, β = 108.74 °
Ba ×4 at 0.0138 0.7234 0.2855
Na ×4 at 0.3653 0.6806 0.0489
Na ×4 at 0.3216 0.7989 0.4059
Na ×4 at 0.1972 0.2872 0.1654
Na ×4 at 0.1626 0.1836 0.5242
O ×4 at 0.3292 0.0113 0.1709
O ×4 at 0.1978 0.5127 0.4013
O ×4 at 0.0199 0.0150 0.0456
Volume 141.5 Å³ per formula unit, formation energy −1310 kJ/mol

---

### TiMo2W
Space group Fm-3m (No. 225), 16 atoms in the conventional cell
Cell: a = 6.292 Å
Ti ×4 at 0.0000 0.0000 0.0000
Mo ×8 at 0.2500 0.7500 0.7500
W ×4 at 0.5000 0.0000 0.0000
Volume 62.3 Å³ per formula unit, formation energy −30 kJ/mol
Same arrangement of atoms: Sc2AgCd, MnOs2Al, TiVTc2, MgMnRh2

---

### MgCoP2O7
Space group C2 (No. 5), 22 atoms in the conventional cell
Cell: a = 6.839 Å, b = 9.046 Å, c = 5.090 Å, β = 91.79 °
Mg ×2 at 0.5000 0.9955 0.5000
Co ×2 at 0.0000 0.6817 0.0000
P ×4 at 0.7980 0.1938 0.5615
O ×2 at 0.5000 0.6151 0.5000
O ×4 at 0.6716 0.1850 0.3114
O ×4 at 0.3365 0.8459 0.6644
O ×4 at 0.8007 0.5923 0.2396
Volume 157.4 Å³ per formula unit, formation energy −2528 kJ/mol

---

### Ba4Cu2Si21
Space group Ama2 (No. 40), 108 atoms in the conventional cell
Cell: a = 10.266 Å, b = 14.553 Å, c = 14.563 Å
Ba ×4 at 0.2500 0.2495 0.2500
Ba ×4 at 0.2500 0.1253 0.6142
Ba ×4 at 0.5000 0.0000 0.0126
Ba ×4 at 0.2500 0.8860 0.3746
Cu ×4 at 0.5000 0.0000 0.4991
Cu ×4 at 0.7500 0.1243 0.1255
Si ×8 at 0.3694 0.9059 0.5947
Si ×8 at 0.5571 0.8091 0.8082
Si ×4 at 0.2500 0.9625 0.8453
Si ×8 at 0.1289 0.0968 0.4044
Si ×8 at 0.9367 0.6900 0.6890
Si ×4 at 0.2500 0.0339 0.1561
Si ×4 at 0.2500 0.3472 0.4671
Si ×4 at 0.2500 0.6564 0.5384
Si ×8 at 0.4339 0.9355 0.7492
Si ×8 at 0.0651 0.0672 0.2498
Si ×8 at 0.0665 0.2519 0.4347
Si ×8 at 0.4351 0.7515 0.5661
Si ×4 at 0.7500 0.3747 0.3750
Volume 543.9 Å³ per formula unit, formation energy −598 kJ/mol

---

### Li3Mn4B4O12
Space group P1 (No. 1), 46 atoms in the conventional cell
Cell: a = 5.189 Å, b = 8.993 Å, c = 11.324 Å, α = 66.79 °, β = 78.25 °, γ = 89.99 °
Li ×1 at 0.9152 0.0899 0.8344
Li ×1 at 0.6999 0.8151 0.3296
Li ×1 at 0.4162 0.5920 0.8455
Li ×1 at 0.6075 0.4431 0.0950
Li ×1 at 0.3334 0.1935 0.6459
Li ×1 at 0.1720 0.3293 0.3307
Mn ×1 at 0.9060 0.4031 0.8663
Mn ×1 at 0.8401 0.0176 0.6149
Mn ×1 at 0.6511 0.4590 0.3792
Mn ×1 at 0.4009 0.9065 0.8727
Mn ×1 at 0.6191 0.0879 0.1121
Mn ×1 at 0.3524 0.5392 0.6158
Mn ×1 at 0.1735 0.9979 0.3613
Mn ×1 at 0.0889 0.6267 0.1249
B ×1 at 0.8814 0.7275 0.8863
B ×1 at 0.8499 0.3526 0.6269
B ×1 at 0.6489 0.1396 0.3627
B ×1 at 0.4024 0.2385 0.8669
B ×1 at 0.6147 0.7468 0.1289
B ×1 at 0.3392 0.8703 0.6217
B ×1 at 0.1701 0.6621 0.3604
B ×1 at 0.1000 0.2734 0.1311
O ×1 at 0.9756 0.2160 0.6353
O ×1 at 0.9529 0.4655 0.6615
O ×1 at 0.8118 0.8836 0.8291
O ×1 at 0.7345 0.5948 0.9001
O ×1 at 0.8954 0.1383 0.3941
O ×1 at 0.6405 0.2003 0.9068
O ×1 at 0.8713 0.2839 0.0859
O ×1 at 0.6130 0.3727 0.5840
O ×1 at 0.7476 0.8655 0.1409
O ×1 at 0.7095 0.5920 0.1632
O ×1 at 0.4318 0.9869 0.6582
O ×1 at 0.5648 0.0141 0.3331
O ×1 at 0.4206 0.7211 0.6665
O ×1 at 0.3167 0.3899 0.8436
O ×1 at 0.4939 0.2595 0.3655
O ×1 at 0.2621 0.1250 0.8472
O ×1 at 0.4046 0.6323 0.4020
O ×1 at 0.1144 0.7078 0.9357
O ×1 at 0.3905 0.7709 0.0792
O ×1 at 0.1481 0.9107 0.5455
O ×1 at 0.2135 0.1236 0.1756
O ×1 at 0.2209 0.4037 0.1388
O ×1 at 0.0685 0.5497 0.3159
O ×1 at 0.0392 0.7910 0.3586
Volume 236.8 Å³ per formula unit, formation energy −5396 kJ/mol

---

### BaCuLaTiO6
Space group P1 (No. 1), 10 atoms in the conventional cell
Cell: a = 5.221 Å, b = 5.810 Å, c = 6.038 Å, α = 117.44 °, β = 92.00 °, γ = 102.61 °
Ba ×1 at 0.7267 0.3240 0.4513
La ×1 at 0.3167 0.5337 0.0350
Ti ×1 at 0.4930 0.9449 0.7525
Cu ×1 at 0.0014 0.9538 0.9367
O ×1 at 0.8484 0.2258 0.9695
O ×1 at 0.1611 0.6877 0.7471
O ×1 at 0.5801 0.7525 0.4436
O ×1 at 0.3696 0.1722 0.6705
O ×1 at 0.6705 0.7489 0.8978
O ×1 at 0.3326 0.1565 0.0959
Volume 156.7 Å³ per formula unit, formation energy −2584 kJ/mol

---

### TbFeNi4
Space group P-6m2 (No. 187), 6 atoms in the conventional cell
Cell: a = 4.940 Å, c = 3.918 Å
Tb ×1 at 0.6667 0.3333 0.0000
Fe ×1 at 0.0000 0.0000 0.0000
Ni ×1 at 0.3333 0.6667 0.0000
Ni ×3 at 0.6650 0.8325 0.5000
Volume 82.8 Å³ per formula unit, formation energy −132 kJ/mol
Same arrangement of atoms: PrCo4Al, HoNi4Al, NdCo4Ga, LaNi4Al

---

### Ca3Eu
Space group Pm-3m (No. 221), 4 atoms in the conventional cell
Cell: a = 5.625 Å
Ca ×3 at 0.5000 0.0000 0.5000
Eu ×1 at 0.0000 0.0000 0.0000
Volume 178.0 Å³ per formula unit, formation energy 5 kJ/mol
Same arrangement of atoms: Sr3Sn, V3Au, BaYb3, VAl3